Crystal structures (computed, machine-learned potential, ±0.03 eV per atom)

Sb2S6O21
Space group P-1 (No. 2), 58 atoms in the conventional cell
Cell: a = 6.622 Å, b = 9.609 Å, c = 12.251 Å, α = 87.61 °, β = 83.54 °, γ = 83.31 °
Sb ×2 at 0.7395 0.5825 0.2435
Sb ×2 at 0.2841 0.0899 0.2122
S ×2 at 0.2126 0.4736 0.2909
S ×2 at 0.9304 0.3108 0.4080
S ×2 at 0.5892 0.8222 0.4224
S ×2 at 0.8456 0.9356 0.2560
S ×2 at 0.6104 0.1996 0.9573
S ×2 at 0.9683 0.2711 0.0465
O ×2 at 0.0512 0.5860 0.2631
O ×2 at 0.3871 0.5302 0.3202
O ×2 at 0.2449 0.3655 0.2118
O ×2 at 0.1193 0.4072 0.4047
O ×2 at 0.8749 0.2886 0.5210
O ×2 at 0.0116 0.1892 0.3454
O ×2 at 0.7763 0.4005 0.3511
O ×2 at 0.6758 0.6745 0.3955
O ×2 at 0.9055 0.8495 0.9044
O ×2 at 0.1776 0.6566 0.8753
O ×2 at 0.9125 0.6478 0.0292
O ×2 at 0.1502 0.8259 0.0243
O ×2 at 0.5037 0.7970 0.9364
O ×2 at 0.4177 0.6772 0.1103
O ×2 at 0.4061 0.9305 0.0987
O ×2 at 0.9321 0.0610 0.7492
O ×2 at 0.1988 0.1878 0.7974
O ×2 at 0.2690 0.9382 0.7757
O ×2 at 0.2124 0.0924 0.6150
O ×2 at 0.4437 0.1619 0.4628
O ×2 at 0.5641 0.1250 0.6463
Volume 384.5 Å³ per formula unit, formation energy -40.06 eV per formula unit

SbS2O8
Space group P2_1/c (No. 14), 88 atoms in the conventional cell
Cell: a = 9.767 Å, b = 13.165 Å, c = 8.978 Å, β = 92.28 °
Sb ×4 at 0.6131 0.1172 0.8506
Sb ×4 at 0.9208 0.6555 0.8692
S ×4 at 0.5273 0.7152 0.9425
S ×4 at 0.8989 0.2387 0.8936
S ×4 at 0.1591 0.4766 0.8255
S ×4 at 0.3198 0.9994 0.8388
O ×4 at 0.1709 0.4586 0.9875
O ×4 at 0.3376 0.9932 0.0099
O ×4 at 0.5177 0.3592 0.9573
O ×4 at 0.9988 0.8280 0.0418
O ×4 at 0.9182 0.3427 0.9563
O ×4 at 0.5050 0.8243 0.0010
O ×4 at 0.6654 0.7142 0.8976
O ×4 at 0.7552 0.2070 0.9388
O ×4 at 0.2319 0.0861 0.8152
O ×4 at 0.2728 0.5543 0.8005
O ×4 at 0.4629 0.0267 0.7837
O ×4 at 0.0275 0.5313 0.7907
O ×4 at 0.4312 0.7195 0.7998
O ×4 at 0.8959 0.2403 0.7315
O ×4 at 0.1708 0.3889 0.7363
O ×4 at 0.2810 0.9059 0.7747
Volume 144.2 Å³ per formula unit, formation energy -15.39 eV per formula unit

Sr2Sb2S5O15
Space group P-1 (No. 2), 48 atoms in the conventional cell
Cell: a = 6.890 Å, b = 10.012 Å, c = 13.396 Å, α = 80.37 °, β = 87.97 °, γ = 69.90 °
Sr ×2 at 0.5870 0.6498 0.9179
Sr ×2 at 0.2237 0.3444 0.5725
Sb ×2 at 0.8429 0.2762 0.3008
Sb ×2 at 0.1044 0.8146 0.2097
S ×2 at 0.7728 0.2813 0.5488
S ×2 at 0.0771 0.7233 0.9451
S ×2 at 0.6762 0.9915 0.2373
S ×2 at 0.5167 0.6580 0.1894
S ×2 at 0.1472 0.3811 0.2913
O ×2 at 0.1777 0.9928 0.2108
O ×2 at 0.0111 0.0711 0.3548
O ×2 at 0.5607 0.7268 0.0889
O ×2 at 0.2558 0.3151 0.3919
O ×2 at 0.5137 0.5105 0.1885
O ×2 at 0.0093 0.5365 0.2914
O ×2 at 0.6160 0.8740 0.2940
O ×2 at 0.5468 0.0683 0.1477
O ×2 at 0.8049 0.2424 0.1581
O ×2 at 0.0574 0.7800 0.3575
O ×2 at 0.4235 0.6439 0.4040
O ×2 at 0.0572 0.3509 0.0865
O ×2 at 0.2112 0.0157 0.3105
O ×2 at 0.8591 0.3917 0.4916
O ×2 at 0.2593 0.6131 0.0064
Volume 427.7 Å³ per formula unit, formation energy -33.20 eV per formula unit

Sc2SO2
Space group P6_3/mmc (No. 194), 10 atoms in the conventional cell
Cell: a = 3.514 Å, c = 12.487 Å
Sc ×4 at 0.3333 0.6667 0.6069
S ×2 at 0.0000 0.0000 0.2500
O ×4 at 0.6667 0.3333 0.5654
Volume 66.8 Å³ per formula unit, formation energy -17.15 eV per formula unit
Same arrangement of atoms: Zr2N2S, Ho2SO2, Zr2N2Se, Dy2SO2